Crystal structures (calculated, from a machine-learned potential, ±3 kJ/mol per atom)

Li2TiO3
Space group C2/c (No. 15), 96 atoms in the conventional cell
Cell: a = 8.311 Å, b = 8.170 Å, c = 12.989 Å, β = 108.62 °
Li ×8 at 0.5807 0.7372 0.1702; neighbours 6 O at 2.07–2.25 Å
Li ×4 at 0.0000 0.0000 0.0000; neighbours 6 O at 2.02–2.20 Å
Li ×8 at 0.8324 0.0015 0.1670; neighbours 6 O at 2.03–2.10 Å
Li ×8 at 0.8396 0.5005 0.6717; neighbours 6 O at 2.04–2.14 Å
Li ×4 at 0.7500 0.7500 0.0000; neighbours 6 O at 2.15–2.17 Å
Ti ×8 at 0.0912 0.2344 0.6739; neighbours 6 O at 1.79–2.12 Å, 1 Ti at 2.85 Å
Ti ×4 at 0.5000 0.0000 0.5000; neighbours 6 O at 1.91–2.00 Å
Ti ×4 at 0.7500 0.7500 0.5000; neighbours 6 O at 1.93–1.99 Å
O ×8 at 0.2358 0.5137 0.9998; neighbours 2 Ti at 1.93–1.96 Å, 4 Li at 2.06–2.20 Å
O ×8 at 0.1512 0.2509 0.8257; neighbours 2 Ti at 1.88–2.02 Å, 4 Li at 2.04–2.21 Å
O ×8 at 0.5824 0.5158 0.6638; neighbours 1 Ti at 1.79 Å, 5 Li at 2.02–2.11 Å
O ×8 at 0.9881 0.2555 0.9976; neighbours 3 Ti at 1.99–2.12 Å, 3 Li at 2.09–2.17 Å
O ×8 at 0.6821 0.7493 0.3411; neighbours 2 Ti at 1.96 Å, 4 Li at 2.03–2.14 Å
O ×8 at 0.4232 0.0114 0.3452; neighbours 2 Ti at 1.91–2.09 Å, 4 Li at 2.05–2.25 Å
Volume 52.2 Å³ per formula unit, formation energy -1652 kJ/mol

---

Na2HfTiSiP2O12
Space group P1 (No. 1), 114 atoms in the conventional cell
Cell: a = 8.749 Å, b = 8.768 Å, c = 21.959 Å, α = 89.86 °, β = 89.81 °, γ = 60.26 °
Na: neighbours 6 to 8 O at 2.31–2.95 Å
Hf: neighbours 6 O at 1.94–2.16 Å
Ti: neighbours 6 O at 1.78–2.13 Å
Si: neighbours 4 O at 1.60–1.67 Å
P: neighbours 4 O at 1.51–1.55 Å
O: neighbours 0 to 1 P at 1.51–1.55 Å, 0 to 1 Ti at 1.78–2.13 Å, 0 to 2 Na at 2.31–2.95 Å, 0 to 1 Si at 1.60–1.67 Å, 0 to 1 Hf at 1.94–2.16 Å
Volume 243.8 Å³ per formula unit, formation energy -5465 kJ/mol

Crystal structures (±0.05 eV per atom)

Lu4V4O13
Space group R3m (No. 160), 63 atoms in the conventional cell
Cell: a = 7.018 Å, c = 16.829 Å
Lu ×9 at 0.9978 0.4989 0.3744
Lu ×3 at 0.3333 0.6667 0.5420
V ×9 at 0.1686 0.8314 0.2071
V ×3 at 0.3333 0.6667 0.0412
O ×9 at 0.1915 0.3830 0.0980
O ×9 at 0.0551 0.5276 0.2344
O ×9 at 0.1893 0.3786 0.8472
O ×9 at 0.0374 0.5187 0.9890
O ×3 at 0.3333 0.6667 0.6672
Volume 239.2 Å³ per formula unit, formation energy -63.46 eV per formula unit

---

Bi12Rh12O41
Space group P3m1 (No. 156), 195 atoms in the conventional cell
Cell: a = 7.195 Å, c = 52.843 Å
Bi: neighbours 7 to 8 O at 2.05–2.57 Å
Rh: neighbours 6 O at 1.96–2.02 Å
O: neighbours 0 to 2 Rh at 1.96–2.02 Å, 2 to 4 Bi at 2.05–2.57 Å
Volume 789.6 Å³ per formula unit, formation energy -66.56 eV per formula unit
Same arrangement of atoms: Bi12Ir12O41

---

In2P3Se9
Space group P-1 (No. 2), 28 atoms in the conventional cell
Cell: a = 6.352 Å, b = 7.580 Å, c = 14.781 Å, α = 88.11 °, β = 78.01 °, γ = 89.22 °
In ×2 at 0.5593 0.3784 0.8809
In ×2 at 0.2153 0.0694 0.5699
P ×2 at 0.3193 0.7038 0.3695
P ×2 at 0.9713 0.3703 0.0377
P ×2 at 0.6514 0.0335 0.7053
Se ×2 at 0.1328 0.8128 0.0542
Se ×2 at 0.8201 0.4711 0.7139
Se ×2 at 0.4679 0.1457 0.3892
Se ×2 at 0.7007 0.7021 0.9419
Se ×2 at 0.3611 0.3756 0.6140
Se ×2 at 0.0332 0.0418 0.2710
Se ×2 at 0.2414 0.5810 0.8297
Se ×2 at 0.9115 0.2529 0.4974
Se ×2 at 0.5882 0.9340 0.1694
Volume 347.9 Å³ per formula unit, formation energy -4.69 eV per formula unit

---

Ho2S3O12
Space group Pbcn (No. 60), 68 atoms in the conventional cell
Cell: a = 12.660 Å, b = 9.193 Å, c = 9.272 Å
Ho ×8 at 0.1189 0.7495 0.9610
S ×4 at 0.0000 0.5347 0.2500
S ×8 at 0.1464 0.8963 0.6133
O ×8 at 0.0395 0.1576 0.0852
O ×8 at 0.0569 0.3732 0.6476
O ×8 at 0.0763 0.5568 0.8267
O ×8 at 0.1492 0.9454 0.0967
O ×8 at 0.1780 0.8588 0.7608
O ×8 at 0.2193 0.8294 0.5099
Volume 269.8 Å³ per formula unit, formation energy -41.05 eV per formula unit

---

AgC6
Space group Cmmm (No. 65), 14 atoms in the conventional cell
Cell: a = 5.129 Å, b = 12.796 Å, c = 5.298 Å
Ag ×2 at 0.5000 0.0000 0.5000
C ×4 at 0.5000 0.0000 0.8797
C ×8 at 0.6298 0.7495 0.5000
Volume 173.9 Å³ per formula unit, formation energy 10.78 eV per formula unit

---

BaTeS3O2
Space group Pbcm (No. 57), 28 atoms in the conventional cell
Cell: a = 6.683 Å, b = 6.271 Å, c = 14.738 Å
Ba ×4 at 0.2907 0.2500 0.0000
Te ×4 at 0.1481 0.9413 0.2500
S ×8 at 0.8159 0.2434 0.1033
S ×4 at 0.3566 0.2296 0.2500
O ×8 at 0.6210 0.1165 0.4200
Volume 154.4 Å³ per formula unit, formation energy -6.72 eV per formula unit

---

LiMnP
Space group P4/nmm (No. 129), 6 atoms in the conventional cell, origin choice 2
Cell: a = 4.097 Å, c = 5.915 Å
Li ×2 at 0.2500 0.7500 0.5000
Mn ×2 at 0.2500 0.7500 0.0000
P ×2 at 0.2500 0.2500 0.7618
Volume 49.6 Å³ per formula unit, formation energy -2.09 eV per formula unit
Same arrangement of atoms: LiMnAs

---

MgTi3V5O16
Space group P1 (No. 1), 25 atoms in the conventional cell
Cell: a = 5.790 Å, b = 5.820 Å, c = 9.224 Å, α = 89.19 °, β = 88.45 °, γ = 60.44 °
Mg ×1 at 0.8092 0.8230 0.5497
Ti ×1 at 0.6611 0.1549 0.8191
Ti ×1 at 0.1451 0.1834 0.7857
Ti ×1 at 0.7969 0.3198 0.2864
V ×1 at 0.3331 0.3480 0.5130
V ×1 at 0.1993 0.6681 0.7850
V ×1 at 0.6464 0.6764 0.0131
V ×1 at 0.3320 0.8624 0.3001
V ×1 at 0.8833 0.7696 0.2504
O ×1 at 0.6742 0.1463 0.4081
O ×1 at 0.4817 0.0586 0.6638
O ×1 at 0.3188 0.3431 0.8988
O ×1 at 0.9851 0.0087 0.6844
O ×1 at 0.0142 0.9975 0.1847
O ×1 at 0.1857 0.1544 0.3957
O ×1 at 0.4661 0.5098 0.6678
O ×1 at 0.0367 0.4946 0.6601
O ×1 at 0.8217 0.3415 0.8974
O ×1 at 0.1540 0.6750 0.4020
O ×1 at 0.9781 0.4964 0.1496
O ×1 at 0.5160 0.5174 0.1747
O ×1 at 0.6920 0.6588 0.3922
O ×1 at 0.8343 0.8294 0.8970
O ×1 at 0.5425 0.9404 0.1608
O ×1 at 0.3259 0.8556 0.8945
Volume 270.3 Å³ per formula unit, formation energy -69.03 eV per formula unit